## Crystal structures (computed, ±0.7 kcal/mol per atom)

### Sr2MgZn2Sn2P4O16
Space group P1 (No. 1), 27 atoms in the conventional cell
Cell: a = 5.309 Å, b = 8.037 Å, c = 9.764 Å, α = 68.91 °, β = 78.92 °, γ = 84.20 °
Sr ×1; neighbours 8 O at 2.43–2.85 Å
Sr ×1; neighbours 8 O at 2.40–3.13 Å
Mg ×1; neighbours 4 O at 1.91–2.07 Å
Zn ×1; neighbours 3 O at 1.93–2.05 Å, 1 Sn at 2.56 Å
Zn ×1; neighbours 3 O at 1.95–2.05 Å
Sn ×1; neighbours 3 O at 2.12–2.83 Å
Sn ×1; neighbours 4 O at 2.10–2.91 Å, 1 Zn at 2.56 Å
P ×1; neighbours 4 O at 1.51–1.58 Å
P ×1; neighbours 4 O at 1.50–1.59 Å
P ×1; neighbours 4 O at 1.50–1.59 Å
P ×1; neighbours 4 O at 1.49–1.60 Å
O ×1; neighbours 1 P at 1.50 Å, 2 Sr at 2.54–2.70 Å
O ×1; neighbours 1 P at 1.54 Å, 1 Zn at 2.00 Å, 1 Sr at 2.67 Å
O ×1; neighbours 1 P at 1.53 Å, 1 Mg at 1.91 Å, 1 Sr at 2.77 Å
O ×1; neighbours 1 P at 1.53 Å, 1 Zn at 1.93 Å, 1 Sr at 2.77 Å
O ×1; neighbours 1 P at 1.53 Å, 1 Mg at 1.94 Å, 1 Sr at 2.70 Å
O ×1; neighbours 1 P at 1.60 Å, 1 Mg at 1.97 Å, 1 Sn at 2.12 Å
O ×1; neighbours 1 P at 1.59 Å, 1 Zn at 2.05 Å, 1 Sn at 2.15 Å
O ×1; neighbours 1 P at 1.54 Å, 1 Mg at 2.07 Å, 2 Sr at 2.63–2.85 Å
O ×1; neighbours 1 P at 1.54 Å, 1 Sn at 2.10 Å, 1 Sr at 3.13 Å
O ×1; neighbours 1 P at 1.50 Å, 2 Sr at 2.51–2.66 Å
O ×1; neighbours 1 P at 1.51 Å, 2 Sr at 2.52–2.56 Å
O ×1; neighbours 1 P at 1.58 Å, 1 Zn at 2.05 Å, 1 Sn at 2.19 Å
O ×1; neighbours 1 P at 1.59 Å, 1 Zn at 1.97 Å, 1 Sn at 2.17 Å
O ×1; neighbours 1 P at 1.52 Å, 1 Sr at 2.43 Å, 2 Sn at 2.83–2.91 Å
O ×1; neighbours 1 P at 1.55 Å, 1 Zn at 1.95 Å, 1 Sr at 2.54 Å
O ×1; neighbours 1 P at 1.49 Å, 1 Sr at 2.40 Å
Volume 381.3 Å³ per formula unit, formation energy −1530 kcal/mol

---

### Sr2MgZn2Sn2P4O16
Space group P1 (No. 1), 27 atoms in the conventional cell
Cell: a = 5.186 Å, b = 8.188 Å, c = 9.688 Å, α = 73.31 °, β = 80.50 °, γ = 87.46 °
Sr ×1; neighbours 8 O at 2.53–2.94 Å
Sr ×1; neighbours 8 O at 2.45–3.00 Å
Mg ×1; neighbours 4 O at 1.90–2.06 Å
Zn ×1; neighbours 3 O at 2.01–2.12 Å, 1 Zn at 2.39 Å
Zn ×1; neighbours 3 O at 1.94–2.32 Å, 1 Zn at 2.39 Å
Sn ×1; neighbours 5 O at 2.06–2.79 Å
Sn ×1; neighbours 4 O at 2.17–2.85 Å
P ×1; neighbours 4 O at 1.51–1.59 Å
P ×1; neighbours 4 O at 1.50–1.57 Å
P ×1; neighbours 4 O at 1.51–1.57 Å
P ×1; neighbours 4 O at 1.52–1.56 Å
O ×1; neighbours 1 P at 1.50 Å, 2 Sr at 2.45–2.64 Å
O ×1; neighbours 1 P at 1.54 Å, 1 Zn at 1.94 Å, 1 Sr at 2.53 Å
O ×1; neighbours 1 P at 1.56 Å, 1 Sn at 2.06 Å, 1 Sr at 2.60 Å
O ×1; neighbours 1 P at 1.52 Å, 1 Zn at 2.02 Å, 1 Sr at 2.89 Å
O ×1; neighbours 1 P at 1.52 Å, 1 Zn at 2.01 Å, 1 Sr at 2.53 Å
O ×1; neighbours 1 P at 1.53 Å, 1 Mg at 1.96 Å, 2 Sn at 2.76–2.79 Å
O ×1; neighbours 1 P at 1.57 Å, 1 Sn at 2.17 Å, 1 Zn at 2.32 Å
O ×1; neighbours 1 P at 1.56 Å, 1 Sn at 2.25 Å, 2 Sr at 2.68–2.94 Å
O ×1; neighbours 1 P at 1.59 Å, 1 Zn at 2.16 Å, 1 Sn at 2.21 Å, 1 Sr at 3.00 Å
O ×1; neighbours 1 P at 1.51 Å, 2 Sr at 2.58–2.66 Å
O ×1; neighbours 1 P at 1.51 Å, 2 Sr at 2.58–2.60 Å
O ×1; neighbours 1 P at 1.52 Å, 1 Mg at 1.90 Å
O ×1; neighbours 1 P at 1.57 Å, 1 Zn at 2.12 Å, 1 Sn at 2.23 Å
O ×1; neighbours 1 P at 1.55 Å, 1 Mg at 2.06 Å, 1 Sr at 2.64 Å, 1 Sn at 2.85 Å
O ×1; neighbours 1 P at 1.53 Å, 1 Mg at 1.91 Å, 1 Sr at 2.62 Å
O ×1; neighbours 1 P at 1.54 Å, 1 Sn at 2.22 Å, 1 Sr at 2.56 Å
Volume 388.6 Å³ per formula unit, formation energy −1551 kcal/mol